Crystal structure (computed, ±1.2 kcal/mol per atom)

Mg5SmSb4
Space group P-3m1 (No. 164), 10 atoms in the conventional cell
Cell: a = 4.612 Å, c = 14.844 Å
Sm ×1 at 0.0000 0.0000 0.0000
Mg ×2 at 0.3333 0.6667 0.3265
Mg ×1 at 0.0000 0.0000 0.5000
Mg ×2 at 0.3333 0.6667 0.8056
Sb ×2 at 0.3333 0.6667 0.1316
Sb ×2 at 0.3333 0.6667 0.6091
Volume 273.5 Å³ per formula unit, formation energy -159 kcal/mol

SmNi2Sb2 polymorphs (±3 kJ/mol)

1) P4/nmm, 96.1 Å³ per formula unit, energy above the lowest 0.0 kJ/mol
   Sm: 9 Ni at 3.24–3.80 Å, 9 Sb at 3.31–3.64 Å, 4 Sm at 4.41 Å
   Ni: 4 Sb at 2.54 Å, 4 Sm at 3.24 Å
   Ni: 5 Sb at 2.47–2.52 Å, 5 Sm at 3.40–3.80 Å
   Sb: 4 Ni at 2.52 Å, 4 Sb at 3.12 Å, 4 Sm at 3.39 Å
   Sb: 5 Ni at 2.47–2.54 Å, 5 Sm at 3.31–3.64 Å

2) I4/mmm, 97.5 Å³ per formula unit, energy above the lowest 19.5 kJ/mol
   Sm: 10 Sb at 3.35–3.87 Å, 8 Ni at 3.40 Å, 4 Sm at 4.30 Å
   Ni: 4 Sb at 2.47 Å, 4 Ni at 3.04 Å, 4 Sm at 3.40 Å
   Sb: 4 Ni at 2.47 Å, 1 Sb at 2.82 Å, 5 Sm at 3.35–3.87 Å

Crystal structure (±0.7 kcal/mol per atom)

Ba2MgSmSbO6
Space group P1 (No. 1), 11 atoms in the conventional cell
Cell: a = 6.148 Å, b = 6.821 Å, c = 7.353 Å, α = 67.08 °, β = 66.17 °, γ = 69.40 °
Ba ×1 at 0.4003 0.9297 0.2799; neighbours 5 O at 2.57–2.92 Å
Ba ×1 at 0.6901 0.8166 0.7205; neighbours 6 O at 2.54–3.49 Å
Sm ×1 at 0.9308 0.1322 0.0362; neighbours 5 O at 2.09–2.52 Å
Mg ×1 at 0.1255 0.6804 0.9710; neighbours 4 O at 1.93–2.06 Å
Sb ×1 at 0.4587 0.3665 0.7485; neighbours 3 O at 1.93–1.98 Å
O ×1 at 0.7166 0.0461 0.3477; neighbours 1 Sm at 2.09 Å, 2 Ba at 2.54–2.61 Å
O ×1 at 0.1988 0.3485 0.0206; neighbours 1 Sb at 1.98 Å, 1 Mg at 2.06 Å, 1 Sm at 2.52 Å, 1 Ba at 2.92 Å
O ×1 at 0.8073 0.8782 0.9902; neighbours 1 Mg at 1.93 Å, 1 Sm at 2.30 Å, 2 Ba at 2.57 Å
O ×1 at 0.2737 0.8615 0.0133; neighbours 1 Mg at 1.94 Å, 1 Sm at 2.26 Å, 2 Ba at 2.61 Å
O ×1 at 0.3113 0.6781 0.6676; neighbours 1 Sb at 1.95 Å, 1 Mg at 2.06 Å, 3 Ba at 2.64–3.49 Å
O ×1 at 0.7119 0.3976 0.8191; neighbours 1 Sb at 1.93 Å, 1 Sm at 2.33 Å, 1 Ba at 2.63 Å
Volume 252.8 Å³ per formula unit, formation energy −680 kcal/mol